Relaxed crystal structure (calculated, from a machine-learned potential, ±3 kJ/mol per atom)

Cs2YbCl4
Space group I4/mmm (No. 139), 14 atoms in the conventional cell
Cell: a = 5.365 Å, c = 17.108 Å
Cs ×4 at 0.0000 0.0000 0.6429; neighbours 9 Cl at 3.38–3.80 Å
Yb ×2 at 0.5000 0.5000 0.5000; neighbours 6 Cl at 2.68–2.73 Å
Cl ×4 at 0.0000 0.0000 0.8405; neighbours 1 Yb at 2.73 Å, 5 Cs at 3.38–3.80 Å
Cl ×4 at 0.0000 0.5000 0.0000; neighbours 2 Yb at 2.68 Å, 4 Cs at 3.63 Å
Volume 246.2 Å³ per formula unit, formation energy -1691 kJ/mol
Same arrangement of atoms: Cs2MnF4, NiPr2O4, Rb2CoF4, Rb4I2O

* * *

Crystal structures of CsYb3 (±0.6 kcal/mol)

a) I4/mmm, 203.4 Å³ per formula unit, relative energy 0.0 kcal/mol; a = 5.967 Å, c = 11.426 Å
   Cs (0.500, 0.500, 0.500): 12 Yb at 4.13–4.22 Å, 4 Cs at 5.97 Å
   Yb (0.500, 0.000, 0.750): 4 Cs at 4.13 Å, 8 Yb at 4.13–4.22 Å
   Yb (0.000, 0.000, 0.500): 8 Yb at 4.13 Å, 4 Cs at 4.22 Å

b) Pm-3m, 205.7 Å³ per formula unit, relative energy 0.9 kcal/mol; a = 5.903 Å
   Cs (0.000, 0.000, 0.000): 12 Yb at 4.17 Å, 6 Cs at 5.90 Å
   Yb (0.000, 0.500, 0.500): 8 Yb at 4.17 Å, 4 Cs at 4.17 Å

c) Fm-3m, 202.7 Å³ per formula unit, relative energy 0.7 kcal/mol; a = 9.324 Å
   Cs (0.500, 0.500, 0.500): 14 Yb at 4.04–4.66 Å
   Yb (0.250, 0.750, 0.250): 4 Cs at 4.04 Å, 10 Yb at 4.04–4.66 Å
   Yb (0.000, 0.500, 0.500): 8 Yb at 4.04 Å, 6 Cs at 4.66 Å

* * *

Crystal structures of Cs3Yb (±3 kJ/mol)

A) Pm-3m, 349.0 Å³ per formula unit, energy above the lowest 0.2 kJ/mol
   Cs: 8 Cs at 4.98 Å, 4 Yb at 4.98 Å
   Yb: 12 Cs at 4.98 Å
B) P6_3/mmc, 346.7 Å³ per formula unit, energy above the lowest 0.0 kJ/mol
   Cs: 8 Cs at 4.79–5.17 Å, 4 Yb at 4.89–4.98 Å
   Yb: 12 Cs at 4.89–4.98 Å

* * *

Relaxed crystal structure (±5 kJ/mol per atom)

YbCu2
Space group Imma (No. 74), 12 atoms in the conventional cell
Cell: a = 4.285 Å, b = 6.839 Å, c = 7.325 Å
Yb ×4 at 0.0000 0.7500 0.4514; neighbours 12 Cu at 2.95–3.12 Å, 6 Yb at 3.49–4.28 Å
Cu ×8 at 0.5000 0.0586 0.3366; neighbours 4 Cu at 2.49–2.62 Å, 6 Yb at 2.95–3.12 Å
Volume 53.7 Å³ per formula unit, formation energy -40 kJ/mol

* * *

Relaxed crystal structure (±0.03 eV per atom)

### CuYbO3
Space group Pm-3m (No. 221), 5 atoms in the conventional cell
Cell: a = 3.715 Å
Yb ×1 at 0.5000 0.5000 0.5000; neighbours 12 O at 2.63 Å
Cu ×1 at 0.0000 0.0000 0.0000; neighbours 6 O at 1.86 Å
O ×3 at 0.0000 0.0000 0.5000; neighbours 2 Cu at 1.86 Å, 4 Yb at 2.63 Å
Volume 51.3 Å³ per formula unit, formation energy -9.13 eV per formula unit

* * *

Relaxed crystal structures (±1.2 kcal/mol per atom)

YbEuO3
Space group Amm2 (No. 38), 10 atoms in the conventional cell
Cell: a = 3.677 Å, b = 4.229 Å, c = 11.177 Å
Yb ×2 at 0.0000 0.5000 0.5315
Eu ×2 at 0.5000 0.0000 0.3432
O ×2 at 0.0000 0.5000 0.7191
O ×2 at 0.0000 0.0000 0.4786
O ×2 at 0.5000 0.5000 0.4270
Volume 86.9 Å³ per formula unit, formation energy -397 kcal/mol

NdCu5
Space group P6/mmm (No. 191), 6 atoms in the conventional cell
Cell: a = 5.086 Å, c = 4.083 Å
Nd ×1 at 0.0000 0.0000 0.0000
Cu ×2 at 0.3333 0.6667 0.0000
Cu ×3 at 0.5000 0.0000 0.5000
Volume 91.5 Å³ per formula unit, formation energy -21 kcal/mol
Same arrangement of atoms: HoCo5, YbNi5, YbCu5, LaIr5

Np
Space group P4/nmm (No. 129), 4 atoms in the conventional cell, origin choice 2
Cell: a = 4.627 Å, c = 3.494 Å
Np ×2 at 0.2500 0.7500 0.0000
Np ×2 at 0.7500 0.7500 0.3229
Volume 18.7 Å³ per formula unit, formation energy 0 kcal/mol

WMnTc2
Space group Fm-3m (No. 225), 16 atoms in the conventional cell
Cell: a = 6.129 Å
Mn ×4 at 0.5000 0.5000 0.0000
Tc ×8 at 0.7500 0.2500 0.7500
W ×4 at 0.5000 0.0000 0.0000
Volume 57.6 Å³ per formula unit, formation energy -4 kcal/mol
Same arrangement of atoms: LiLu2Os, LiZrRh2, YAg2In, NaAg2In